Tb3NbO7 polymorphs (computed, from a machine-learned potential, ±1.7 kcal/mol)

a) C222_1, 146.5 Å³ per formula unit, relative energy 0.0 kcal/mol; a = 7.473 Å, b = 10.506 Å, c = 7.466 Å
   Tb (0.733, 0.768, 0.758): 7 O at 2.22–2.46 Å
   Tb (0.972, 0.000, 0.500): 8 O at 2.32–2.93 Å
   Nb (0.502, 0.000, 0.000): 6 O at 1.92–2.02 Å
   O (0.000, 0.567, 0.250): 2 Nb at 1.99 Å, 2 Tb at 2.46 Å
   O (0.000, 0.863, 0.250): 4 Tb at 2.22–2.37 Å
   O (0.682, 0.873, 0.041): 1 Nb at 1.92 Å, 3 Tb at 2.28–2.93 Å
   O (0.000, 0.871, 0.750): 4 Tb at 2.27–2.32 Å
   O (0.295, 0.877, 0.024): 1 Nb at 2.02 Å, 3 Tb at 2.28–2.40 Å
b) Pnma, 145.4 Å³ per formula unit, relative energy 1.7 kcal/mol; a = 7.412 Å, b = 10.574 Å, c = 7.423 Å
   Tb (0.512, 0.750, 0.290): 8 O at 2.33–3.19 Å
   Tb (0.749, 0.477, 0.459): 7 O at 2.24–2.56 Å
   Nb (0.497, 0.250, 0.247): 6 O at 1.91–2.04 Å
   O (0.538, 0.875, 0.547): 1 Nb at 2.04 Å, 3 Tb at 2.30–2.39 Å
   O (0.544, 0.388, 0.088): 1 Nb at 1.91 Å, 3 Tb at 2.31–3.19 Å
   O (0.749, 0.750, 0.839): 2 Nb at 1.92–2.01 Å, 2 Tb at 2.56 Å
   O (0.757, 0.883, 0.229): 4 Tb at 2.24–2.36 Å
c) Cmcm, 143.5 Å³ per formula unit, relative energy 3.4 kcal/mol; a = 10.583 Å, b = 7.254 Å, c = 7.477 Å
   Tb (0.728, 0.293, 0.250): 7 O at 2.21–2.58 Å
   Tb (0.500, 0.000, 0.000): 8 O at 2.33–2.63 Å
   Nb (0.500, 0.500, 0.000): 6 O at 1.96 Å
   O (0.869, 0.523, 0.250): 4 Tb at 2.21–2.33 Å
   O (0.629, 0.308, 0.537): 1 Nb at 1.97 Å, 3 Tb at 2.32–2.63 Å
   O (0.500, 0.419, 0.250): 2 Nb at 1.96 Å, 2 Tb at 2.58 Å

---

Tb3Pm polymorphs (±0.6 kcal/mol)

A) P6_3/mmc, 127.2 Å³ per formula unit, energy above the lowest 0.0 kcal/mol; a = 7.166 Å, c = 5.720 Å
   Tb (0.166, 0.332, 0.250): 8 Tb at 3.53–3.60 Å, 4 Pm at 3.53–3.58 Å
   Pm (0.333, 0.667, 0.750): 12 Tb at 3.53–3.58 Å
B) I4/mmm, 125.6 Å³ per formula unit, energy above the lowest 1.4 kcal/mol; a = 5.010 Å, c = 10.010 Å
   Tb (0.500, 0.000, 0.750): 4 Pm at 3.54 Å, 8 Tb at 3.54 Å
   Tb (0.000, 0.000, 0.500): 8 Tb at 3.54 Å, 4 Pm at 3.54 Å
   Pm (0.500, 0.500, 0.500): 12 Tb at 3.54 Å

---

Tb3Pr polymorphs (±3 kJ/mol)

1) P6_3/mmc, 128.5 Å³ per formula unit, relative energy 1.9 kJ/mol; a = 7.192 Å, c = 5.738 Å
   Tb (0.331, 0.166, 0.750): 8 Tb at 3.53–3.62 Å, 4 Pr at 3.55–3.60 Å
   Pr (0.667, 0.333, 0.250): 12 Tb at 3.55–3.60 Å, 6 Pr at 5.05 Å

2) P-6m2, 128.1 Å³ per formula unit, relative energy 0.0 kJ/mol; a = 3.585 Å, c = 11.511 Å
   Tb (0.333, 0.667, 0.500): 12 Tb at 3.51–3.58 Å
   Tb (0.000, 0.000, 0.254): 9 Tb at 3.51–3.58 Å, 3 Pr at 3.58 Å
   Pr (0.333, 0.667, 0.000): 6 Tb at 3.58 Å, 6 Pr at 3.58 Å

3) I4/mmm, 126.7 Å³ per formula unit, relative energy 7.2 kJ/mol; a = 5.030 Å, c = 10.015 Å
   Tb (0.000, 0.500, 0.250): 8 Tb at 3.55 Å, 4 Pr at 3.55 Å
   Tb (0.000, 0.000, 0.500): 8 Tb at 3.55 Å, 4 Pr at 3.56 Å
   Pr (0.500, 0.500, 0.500): 12 Tb at 3.55 Å, 4 Pr at 5.03 Å